Relaxed crystal structures (computed, from a machine-learned potential, ±0.03 eV per atom)

AgIO3
Space group Pbca (No. 61), 40 atoms in the conventional cell
Cell: a = 5.784 Å, b = 6.070 Å, c = 16.988 Å
Ag ×8 at 0.5158 0.2863 0.0412; neighbours 5 O at 2.33–2.59 Å
I ×8 at 0.0094 0.3072 0.1641; neighbours 3 O at 1.81–1.83 Å
O ×8 at 0.1349 0.4008 0.0713; neighbours 1 I at 1.83 Å, 3 Ag at 2.33–2.55 Å
O ×8 at 0.2457 0.1552 0.2076; neighbours 1 I at 1.81 Å
O ×8 at 0.8393 0.0870 0.1191; neighbours 1 I at 1.83 Å, 2 Ag at 2.41–2.59 Å
Volume 74.6 Å³ per formula unit, formation energy -1.81 eV per formula unit

---

Ag2IO6
Space group P-1 (No. 2), 9 atoms in the conventional cell
Cell: a = 5.123 Å, b = 5.209 Å, c = 5.448 Å, α = 109.16 °, β = 107.09 °, γ = 106.35 °
Ag ×2 at 0.7875 0.6517 0.3626; neighbours 6 O at 2.06–2.71 Å
I ×1 at 0.0000 0.0000 0.0000; neighbours 6 O at 1.87–1.93 Å
O ×2 at 0.3330 0.2251 0.9636; neighbours 1 I at 1.88 Å, 2 Ag at 2.07–2.45 Å
O ×2 at 0.9784 0.6305 0.7410; neighbours 1 I at 1.93 Å, 2 Ag at 2.06–2.18 Å
O ×2 at 0.7385 0.9860 0.6684; neighbours 1 I at 1.87 Å, 2 Ag at 2.11–2.71 Å
Volume 119.2 Å³ per formula unit, formation energy 0.26 eV per formula unit

---

Ag5IO6
Space group R-3c (No. 167), 72 atoms in the conventional cell
Cell: a = 5.881 Å, c = 32.143 Å
Ag ×18 at 0.9705 0.3333 0.5833; neighbours 4 O at 2.22–2.67 Å
Ag ×12 at 0.6667 0.3333 0.4862; neighbours 6 O at 2.45–2.56 Å
I ×6 at 0.0000 0.0000 0.5000; neighbours 6 O at 1.89 Å
O ×36 at 0.0525 0.6269 0.6328; neighbours 1 I at 1.89 Å, 4 Ag at 2.22–2.67 Å
Volume 160.5 Å³ per formula unit, formation energy -3.49 eV per formula unit

---

AgIO3
Space group Pnma (No. 62), 20 atoms in the conventional cell
Cell: a = 6.436 Å, b = 7.728 Å, c = 6.050 Å
Ag ×4 at 0.0000 0.5000 0.5000; neighbours 6 O at 2.42–2.52 Å
I ×4 at 0.5102 0.7500 0.5091; neighbours 3 O at 1.80–1.82 Å
O ×8 at 0.6580 0.5753 0.6366; neighbours 1 I at 1.82 Å, 2 Ag at 2.42–2.49 Å
O ×4 at 0.8820 0.2500 0.7349; neighbours 1 I at 1.80 Å, 2 Ag at 2.52 Å
Volume 75.2 Å³ per formula unit, formation energy -1.76 eV per formula unit

---

Ag2IO6
Space group P1 (No. 1), 9 atoms in the conventional cell
Cell: a = 3.973 Å, b = 5.911 Å, c = 6.446 Å, α = 95.12 °, β = 104.44 °, γ = 93.03 °
Ag ×1 at 0.3707 0.5633 0.6946; neighbours 4 O at 2.03–2.10 Å
Ag ×1 at 0.7020 0.4385 0.3105; neighbours 4 O at 2.02–2.11 Å
I ×1 at 0.8671 0.0001 0.0016; neighbours 2 O at 1.90 Å
O ×1 at 0.5621 0.9952 0.4539; neighbours 1 O at 1.21 Å
O ×1 at 0.8422 0.5693 0.6267; neighbours 3 Ag at 2.03–2.04 Å
O ×1 at 0.5372 0.7540 0.9987; neighbours 1 I at 1.90 Å, 1 Ag at 2.10 Å
O ×1 at 0.3134 0.9968 0.5299; neighbours 1 O at 1.21 Å
O ×1 at 0.2274 0.4375 0.3771; neighbours 3 Ag at 2.02–2.04 Å
O ×1 at 0.5778 0.2454 0.0070; neighbours 1 I at 1.90 Å, 1 Ag at 2.11 Å
Volume 145.6 Å³ per formula unit, formation energy 0.75 eV per formula unit

---

AgIO2
Space group I-42d (No. 122), 32 atoms in the conventional cell
Cell: a = 6.751 Å, c = 11.434 Å
Ag ×8 at 0.7500 0.0276 0.3750; neighbours 4 O at 2.26–2.59 Å
I ×8 at 0.2500 0.4864 0.3750; neighbours 2 O at 1.91 Å
O ×16 at 0.0631 0.2947 0.4300; neighbours 1 I at 1.91 Å, 2 Ag at 2.26–2.59 Å
Volume 65.1 Å³ per formula unit, formation energy -0.53 eV per formula unit